Crystal structure (computed, ±3 kJ/mol per atom)

S2O5F2
Space group P-42_1c (No. 114), 36 atoms in the conventional cell
Cell: a = 7.455 Å, c = 9.151 Å
S ×8 at 0.5783 0.1729 0.6371
O ×8 at 0.5257 0.7921 0.5125
O ×8 at 0.3863 0.7038 0.7487
O ×4 at 0.5000 0.0000 0.2204
F ×8 at 0.5932 0.2560 0.0864
Volume 127.2 Å³ per formula unit, formation energy -1279 kJ/mol